## Crystal structures (computed, machine-learned potential, ±3 kJ/mol per atom)

Zr5Sb3S
Space group P6_3/mcm (No. 193), 18 atoms in the conventional cell
Cell: a = 8.404 Å, c = 6.006 Å
Zr ×4 at 0.3333 0.6667 0.5000; neighbours 6 Sb at 2.98 Å, 8 Zr at 3.00–3.53 Å
Zr ×6 at 0.7479 0.0000 0.2500; neighbours 2 S at 2.60 Å, 5 Sb at 2.93–3.24 Å, 4 Zr at 3.53 Å
Sb ×6 at 0.3977 0.0000 0.2500; neighbours 9 Zr at 2.93–3.24 Å
S ×2 at 0.0000 0.0000 0.5000; neighbours 6 Zr at 2.60 Å
Volume 183.7 Å³ per formula unit, formation energy -967 kJ/mol

---

Sc29S42
Space group P1 (No. 1), 71 atoms in the conventional cell
Cell: a = 3.689 Å, b = 6.451 Å, c = 61.309 Å, α = 90.99 °, β = 90.27 °, γ = 106.44 °
Sc: neighbours 6 to 8 S at 2.31–3.34 Å
S: neighbours 2 to 6 Sc at 2.31–3.34 Å, 0 to 1 S at 2.07–2.12 Å
Volume 1399.1 Å³ per formula unit, formation energy -13661 kJ/mol

---

Sc2S3
Space group Pnma (No. 62), 20 atoms in the conventional cell
Cell: a = 6.702 Å, b = 9.471 Å, c = 6.145 Å
Sc ×4 at 0.3968 0.7500 0.0463; neighbours 6 S at 2.58–2.75 Å
Sc ×4 at 0.5000 0.0000 0.5000; neighbours 6 S at 2.47–2.60 Å
S ×8 at 0.1810 0.5831 0.3268; neighbours 4 Sc at 2.47–2.75 Å
S ×4 at 0.4385 0.2500 0.3387; neighbours 4 Sc at 2.58–2.61 Å
Volume 97.5 Å³ per formula unit, formation energy -1027 kJ/mol

---

Sc2S3
Space group C2/m (No. 12), 20 atoms in the conventional cell
Cell: a = 6.352 Å, b = 10.988 Å, c = 6.320 Å, β = 109.56 °
Sc ×4 at 0.5000 0.1670 0.0000; neighbours 6 S at 2.55–2.60 Å
Sc ×2 at 0.0000 0.0000 0.0000; neighbours 6 S at 2.54–2.62 Å
Sc ×2 at 0.5000 0.0000 0.5000; neighbours 6 S at 2.56–2.57 Å
S ×8 at 0.2512 0.1631 0.2431; neighbours 4 Sc at 2.54–2.60 Å
S ×4 at 0.7409 0.0000 0.2468; neighbours 4 Sc at 2.56–2.62 Å
Volume 103.9 Å³ per formula unit, formation energy -1067 kJ/mol


## Crystal structures (±0.04 eV per atom)

SmScS3
Space group Pnma (No. 62), 20 atoms in the conventional cell
Cell: a = 7.066 Å, b = 9.450 Å, c = 6.398 Å
Sm ×4 at 0.9006 0.2500 0.0377
Sc ×4 at 0.0000 0.5000 0.5000
S ×8 at 0.6853 0.0653 0.3244
S ×4 at 0.9574 0.7500 0.3647
Volume 106.8 Å³ per formula unit, formation energy -11.58 eV per formula unit

---

TlScS2
Space group P6_3/mmc (No. 194), 8 atoms in the conventional cell
Cell: a = 3.756 Å, c = 14.809 Å
Sc ×2 at 0.0000 0.0000 0.5000
Tl ×2 at 0.6667 0.3333 0.7500
S ×4 at 0.3333 0.6667 0.9046
Volume 90.5 Å³ per formula unit, formation energy -6.23 eV per formula unit
Same arrangement of atoms: CsDyS2, KCrO2, Tb2CI, TlInS2

---

ScU8S17
Space group C2/m (No. 12), 52 atoms in the conventional cell
Cell: a = 13.296 Å, b = 8.433 Å, c = 10.530 Å, β = 101.40 °
Sc ×2 at 0.5000 0.5000 0.0000
U ×4 at 0.7943 0.0000 0.5413
U ×8 at 0.4413 0.2555 0.2998
U ×4 at 0.6811 0.0000 0.0213
S ×4 at 0.4796 0.0000 0.8320
S ×4 at 0.6962 0.0000 0.7535
S ×8 at 0.3729 0.1961 0.5327
S ×8 at 0.3640 0.6932 0.0362
S ×4 at 0.2094 0.0000 0.7203
S ×4 at 0.9390 0.0000 0.7656
S ×2 at 0.5000 0.5000 0.5000
Volume 578.7 Å³ per formula unit, formation energy -49.50 eV per formula unit